# Relaxed crystal structures (calculated, from a machine-learned potential, ±1.2 kcal/mol per atom)

SmTmO3
Space group Pnma (No. 62), 20 atoms in the conventional cell
Cell: a = 5.945 Å, b = 8.301 Å, c = 5.685 Å
Sm ×4 at 0.0554 0.7500 0.9816; neighbours 8 O at 2.28–3.04 Å
Tm ×4 at 0.0000 0.5000 0.5000; neighbours 6 O at 2.19–2.26 Å
O ×4 at 0.0696 0.2500 0.6390; neighbours 2 Tm at 2.26 Å, 2 Sm at 2.28–2.40 Å
O ×8 at 0.1920 0.0739 0.1886; neighbours 2 Tm at 2.19–2.21 Å, 3 Sm at 2.29–3.04 Å
Volume 70.1 Å³ per formula unit, formation energy -440 kcal/mol

Hf2IrZn
Space group P4/mmm (No. 123), 4 atoms in the conventional cell
Cell: a = 4.549 Å, c = 3.364 Å
Hf ×2 at 0.5000 0.0000 0.5000; neighbours 4 Zn at 2.83 Å, 4 Ir at 2.83 Å, 6 Hf at 3.22–3.36 Å
Zn ×1 at 0.5000 0.5000 0.0000; neighbours 8 Hf at 2.83 Å, 4 Ir at 3.22 Å
Ir ×1 at 0.0000 0.0000 0.0000; neighbours 8 Hf at 2.83 Å, 4 Zn at 3.22 Å, 2 Ir at 3.36 Å
Volume 69.6 Å³ per formula unit, formation energy -54 kcal/mol

MgAl4Ti2O10
Space group P1 (No. 1), 17 atoms in the conventional cell
Cell: a = 3.659 Å, b = 5.178 Å, c = 9.634 Å, α = 88.97 °, β = 89.61 °, γ = 69.42 °
Mg ×1 at 0.4976 0.9875 0.7266; neighbours 7 O at 2.03–2.59 Å
Ti ×1 at 0.8579 0.2515 0.9421; neighbours 6 O at 1.90–2.45 Å
Ti ×1 at 0.1158 0.7691 0.4347; neighbours 6 O at 1.91–2.51 Å
Al ×1 at 0.8359 0.3243 0.5565; neighbours 6 O at 1.80–2.08 Å
Al ×1 at 0.8184 0.3716 0.2393; neighbours 5 O at 1.77–1.97 Å
Al ×1 at 0.2001 0.5917 0.7512; neighbours 6 O at 1.84–2.02 Å
Al ×1 at 0.1400 0.7307 0.0788; neighbours 5 O at 1.76–1.95 Å
O ×1 at 0.9215 0.1588 0.3908; neighbours 2 Al at 1.77–1.80 Å, 1 Ti at 1.93 Å
O ×1 at 0.9674 0.0813 0.1248; neighbours 2 Al at 1.76–1.80 Å, 1 Ti at 1.93 Å
O ×1 at 0.7194 0.5555 0.7367; neighbours 3 Al at 1.84–2.08 Å, 1 Mg at 2.09 Å, 1 Ti at 2.45 Å
O ×1 at 0.6704 0.6588 0.4515; neighbours 1 Al at 1.90 Å, 2 Ti at 1.91 Å
O ×1 at 0.7079 0.5992 0.0723; neighbours 3 Al at 1.93–1.95 Å, 1 Ti at 2.12 Å
O ×1 at 0.3556 0.2856 0.8752; neighbours 1 Al at 1.89 Å, 2 Ti at 1.90–1.99 Å, 1 Mg at 2.05 Å
O ×1 at 0.3197 0.3560 0.5948; neighbours 3 Al at 1.87–1.91 Å, 1 Mg at 2.17 Å, 1 Ti at 2.51 Å
O ×1 at 0.2436 0.5201 0.2452; neighbours 3 Al at 1.89–1.97 Å, 1 Ti at 2.21 Å
O ×1 at 0.0882 0.8391 0.8936; neighbours 2 Al at 1.84 Å, 1 Ti at 2.06 Å, 2 Mg at 2.48–2.59 Å
O ×1 at 0.0229 0.9441 0.6361; neighbours 2 Al at 1.98–2.02 Å, 2 Mg at 2.03 Å, 1 Ti at 2.13 Å
Volume 170.8 Å³ per formula unit, formation energy -1265 kcal/mol

Fe8SiO12
Space group P-1 (No. 2), 42 atoms in the conventional cell
Cell: a = 5.891 Å, b = 8.314 Å, c = 8.888 Å, α = 90.54 °, β = 90.06 °, γ = 90.12 °
Fe ×1 at 0.0000 0.0000 0.0000; neighbours 6 O at 2.05–2.18 Å
Fe ×2 at 0.0034 0.4985 0.3332; neighbours 6 O at 2.00–2.11 Å
Fe ×2 at 0.7518 0.6210 0.0049; neighbours 4 O at 1.88–1.90 Å
Fe ×2 at 0.7487 0.8665 0.3241; neighbours 4 O at 1.86–1.94 Å
Fe ×2 at 0.7491 0.2472 0.1663; neighbours 6 O at 2.02–2.17 Å
Fe ×2 at 0.7523 0.2181 0.4992; neighbours 6 O at 2.03–2.20 Å
Fe ×2 at 0.7478 0.2489 0.8343; neighbours 6 O at 1.98–2.14 Å
Fe ×1 at 0.5000 0.0000 0.0000; neighbours 6 O at 2.03–2.19 Å
Fe ×2 at 0.5039 0.5031 0.6608; neighbours 6 O at 2.04–2.14 Å
Si ×2 at 0.7490 0.8692 0.6727; neighbours 4 O at 1.64 Å
O ×2 at 0.9881 0.2465 0.9919; neighbours 4 Fe at 1.89–2.09 Å
O ×2 at 0.0102 0.7397 0.3272; neighbours 4 Fe at 1.87–2.11 Å
O ×2 at 0.9777 0.7554 0.6700; neighbours 1 Si at 1.65 Å, 3 Fe at 2.11–2.20 Å
O ×2 at 0.7486 0.0041 0.1589; neighbours 4 Fe at 1.87–2.05 Å
O ×2 at 0.7557 0.4899 0.1794; neighbours 4 Fe at 1.90–2.09 Å
O ×2 at 0.7642 0.4734 0.4949; neighbours 5 Fe at 2.03–2.14 Å
O ×2 at 0.7515 0.9754 0.5176; neighbours 1 Si at 1.64 Å, 2 Fe at 1.94–2.03 Å
O ×2 at 0.7502 0.9924 0.8183; neighbours 1 Si at 1.64 Å, 3 Fe at 2.14–2.19 Å
O ×2 at 0.7556 0.4942 0.8258; neighbours 4 Fe at 1.90–2.09 Å
O ×2 at 0.4862 0.7415 0.3295; neighbours 4 Fe at 1.86–2.10 Å
O ×2 at 0.5183 0.7574 0.6686; neighbours 1 Si at 1.65 Å, 3 Fe at 2.12–2.19 Å
O ×2 at 0.5100 0.2494 0.9919; neighbours 4 Fe at 1.88–2.09 Å
Volume 217.7 Å³ per formula unit, formation energy -888 kcal/mol

Yb2Au
Space group Pnma (No. 62), 12 atoms in the conventional cell
Cell: a = 7.737 Å, b = 4.548 Å, c = 9.334 Å
Yb ×4 at 0.1455 0.7500 0.0685; neighbours 4 Au at 2.99–3.06 Å, 10 Yb at 3.45–4.55 Å
Yb ×4 at 0.0256 0.7500 0.6696; neighbours 5 Au at 3.18–3.44 Å, 12 Yb at 3.54–4.55 Å
Au ×4 at 0.2554 0.7500 0.3773; neighbours 9 Yb at 2.99–3.44 Å
Volume 82.1 Å³ per formula unit, formation energy -39 kcal/mol

Ce2HgPb
Space group Fm-3m (No. 225), 16 atoms in the conventional cell
Cell: a = 7.724 Å
Ce ×8 at 0.2500 0.7500 0.7500; neighbours 4 Hg at 3.34 Å, 4 Pb at 3.34 Å, 6 Ce at 3.86 Å
Hg ×4 at 0.0000 0.5000 0.0000; neighbours 8 Ce at 3.34 Å
Pb ×4 at 0.0000 0.0000 0.0000; neighbours 8 Ce at 3.34 Å
Volume 115.2 Å³ per formula unit, formation energy -61 kcal/mol